## Relaxed crystal structures (computed, ±0.03 eV per atom)

### Li2V3C6O18
Space group P-1 (No. 2), 29 atoms in the conventional cell
Cell: a = 4.622 Å, b = 5.616 Å, c = 10.747 Å, α = 90.21 °, β = 102.38 °, γ = 90.08 °
Li ×2 at 0.3330 0.6713 0.1678; neighbours 6 O at 2.14–2.19 Å
V ×2 at 0.1654 0.8302 0.8339; neighbours 6 O at 1.94–2.04 Å
V ×1 at 0.5000 0.5000 0.5000; neighbours 6 O at 1.87–1.97 Å
C ×2 at 0.0772 0.4274 0.6600; neighbours 3 O at 1.26–1.30 Å
C ×2 at 0.4257 0.1021 0.3269; neighbours 3 O at 1.27–1.30 Å
C ×2 at 0.7486 0.7592 0.9963; neighbours 3 O at 1.28 Å
O ×2 at 0.6956 0.0940 0.3197; neighbours 1 C at 1.27 Å, 1 V at 1.94 Å
O ×2 at 0.1191 0.6523 0.4312; neighbours 1 C at 1.26 Å, 1 V at 1.96 Å
O ×2 at 0.9945 0.4840 0.2404; neighbours 1 C at 1.28 Å, 1 V at 2.01 Å, 1 Li at 2.17 Å
O ×2 at 0.3572 0.2110 0.4233; neighbours 1 C at 1.30 Å, 1 V at 1.87 Å
O ×2 at 0.2228 0.0050 0.2428; neighbours 1 C at 1.28 Å, 1 V at 2.03 Å, 1 Li at 2.14 Å
O ×2 at 0.0253 0.7544 0.9928; neighbours 1 C at 1.29 Å, 1 V at 2.00 Å, 1 Li at 2.15 Å
O ×2 at 0.6456 0.5820 0.3457; neighbours 1 C at 1.30 Å, 1 V at 1.97 Å, 1 Li at 2.19 Å
O ×2 at 0.4430 0.3351 0.0939; neighbours 1 C at 1.28 Å, 1 V at 2.04 Å, 1 Li at 2.15 Å
O ×2 at 0.3335 0.1426 0.9093; neighbours 1 C at 1.28 Å, 1 V at 2.01 Å, 1 Li at 2.17 Å
Volume 272.5 Å³ per formula unit, formation energy -54.56 eV per formula unit

### Mg6YAlO8
Space group P4mm (No. 99), 16 atoms in the conventional cell
Cell: a = 4.025 Å, c = 10.721 Å
Y ×1 at 0.0000 0.0000 0.9622; neighbours 5 O at 2.35–2.45 Å
Mg ×1 at 0.5000 0.5000 0.4914; neighbours 6 O at 1.97–2.56 Å
Mg ×1 at 0.0000 0.0000 0.4708; neighbours 5 O at 1.96–2.02 Å
Mg ×2 at 0.0000 0.5000 0.6963; neighbours 5 O at 2.02–2.27 Å
Mg ×2 at 0.0000 0.5000 0.2698; neighbours 6 O at 2.02–2.30 Å
Al ×1 at 0.5000 0.5000 0.0733; neighbours 5 O at 1.92–2.01 Å
O ×1 at 0.5000 0.5000 0.6755; neighbours 5 Mg at 1.97–2.02 Å
O ×1 at 0.5000 0.5000 0.2521; neighbours 1 Al at 1.92 Å, 5 Mg at 2.02–2.56 Å
O ×1 at 0.0000 0.0000 0.7339; neighbours 4 Mg at 2.05 Å, 1 Y at 2.45 Å
O ×1 at 0.0000 0.0000 0.2881; neighbours 5 Mg at 1.96–2.02 Å
O ×2 at 0.0000 0.5000 0.0762; neighbours 2 Al at 2.01 Å, 1 Mg at 2.08 Å, 2 Y at 2.35 Å
O ×2 at 0.0000 0.5000 0.4842; neighbours 6 Mg at 2.01–2.30 Å
Volume 173.7 Å³ per formula unit, formation energy -46.88 eV per formula unit

### CoRuS4
Space group P2_1/c (No. 14), 12 atoms in the conventional cell
Cell: a = 5.537 Å, b = 5.569 Å, c = 5.573 Å, β = 90.45 °
Co ×2 at 0.5000 0.5000 0.5000; neighbours 6 S at 2.31–2.34 Å
Ru ×2 at 0.0000 0.5000 0.0000; neighbours 6 S at 2.34 Å
S ×4 at 0.1126 0.1095 0.8905; neighbours 1 S at 2.13 Å, 1 Co at 2.31 Å, 2 Ru at 2.34 Å
S ×4 at 0.3921 0.8892 0.3903; neighbours 1 S at 2.10 Å, 2 Co at 2.33 Å, 1 Ru at 2.34 Å
Volume 85.9 Å³ per formula unit, formation energy -3.45 eV per formula unit